## Relaxed crystal structures (calculated, ±1.2 kcal/mol per atom)

### Ba2MgV2S6
Space group Cm (No. 8), 22 atoms in the conventional cell
Cell: a = 12.248 Å, b = 6.715 Å, c = 6.120 Å, β = 106.00 °
Ba ×2 at 0.8978 0.5000 0.1588
Ba ×2 at 0.6482 0.0000 0.7647
Mg ×2 at 0.7498 0.5000 0.5593
V ×2 at 0.9959 0.0000 0.5073
V ×2 at 0.5014 0.5000 0.0229
S ×4 at 0.9130 0.7479 0.7103
S ×4 at 0.6034 0.2670 0.3197
S ×2 at 0.8470 0.0000 0.1805
S ×2 at 0.6570 0.5000 0.8539
Volume 242.0 Å³ per formula unit, formation energy -406 kcal/mol

### MgTiZn2
Space group P4/mmm (No. 123), 4 atoms in the conventional cell
Cell: a = 4.393 Å, c = 3.356 Å
Mg ×1 at 0.5000 0.5000 0.0000
Ti ×1 at 0.0000 0.0000 0.0000
Zn ×2 at 0.5000 0.0000 0.5000
Volume 64.8 Å³ per formula unit, formation energy -13 kcal/mol
Same arrangement of atoms: ZrTiZn2

### Ho3Ag4Sn4
Space group Immm (No. 71), 22 atoms in the conventional cell
Cell: a = 4.498 Å, b = 7.275 Å, c = 15.010 Å
Ho ×4 at 0.0000 0.5000 0.3714
Ho ×2 at 0.5000 0.5000 0.0000
Ag ×8 at 0.0000 0.3020 0.1718
Sn ×4 at 0.5000 0.6956 0.5000
Sn ×4 at 0.5000 0.5000 0.2147
Volume 245.6 Å³ per formula unit, formation energy -145 kcal/mol

### Sr2AlGaTi2O7
Space group P1 (No. 1), 26 atoms in the conventional cell
Cell: a = 5.074 Å, b = 5.288 Å, c = 13.488 Å, α = 79.71 °, β = 79.60 °, γ = 89.93 °
Sr ×1 at 0.1710 0.1446 0.6840
Sr ×1 at 0.8485 0.8358 0.3240
Sr ×1 at 0.6625 0.6655 0.6818
Sr ×1 at 0.3258 0.3107 0.3272
Ti ×1 at 0.3600 0.9196 0.1010
Ti ×1 at 0.1276 0.5814 0.8879
Ti ×1 at 0.0304 0.4273 0.1062
Ti ×1 at 0.5341 0.0875 0.8783
Al ×1 at 0.5702 0.4596 0.0105
Al ×1 at 0.9211 0.9595 0.0135
Ga ×1 at 0.2004 0.6731 0.5044
Ga ×1 at 0.6991 0.3113 0.5032
O ×1 at 0.8706 0.9159 0.8896
O ×1 at 0.8303 0.6458 0.5009
O ×1 at 0.3877 0.8471 0.8213
O ×1 at 0.8185 0.2720 0.3698
O ×1 at 0.7016 0.6722 0.0854
O ×1 at 0.1571 0.6344 0.1861
O ×1 at 0.3268 0.3381 0.5054
O ×1 at 0.1686 0.1379 0.1804
O ×1 at 0.7099 0.1752 0.0861
O ×1 at 0.3380 0.8316 0.3722
O ×1 at 0.1919 0.7121 0.6373
O ×1 at 0.7101 0.1554 0.6358
O ×1 at 0.7726 0.4162 0.8920
O ×1 at 0.3205 0.3514 0.8188
Volume 175.0 Å³ per formula unit, formation energy -820 kcal/mol